# Crystal structures (computed, machine-learned potential, ±1.2 kcal/mol per atom)

CsNa2Si17
Space group Fd-3m (No. 227), 160 atoms in the conventional cell, origin choice 2
Cell: a = 14.727 Å
Cs ×8 at 0.3750 0.3750 0.3750
Na ×16 at 0.5000 0.0000 0.5000
Si ×96 at 0.6823 0.1823 0.8703
Si ×32 at 0.4674 0.7826 0.4674
Si ×8 at 0.3750 0.8750 0.3750
Volume 399.2 Å³ per formula unit, formation energy -15 kcal/mol

FeNb2S4
Space group Pnma (No. 62), 28 atoms in the conventional cell
Cell: a = 10.714 Å, b = 3.294 Å, c = 13.069 Å
Nb ×4 at 0.0392 0.7500 0.5844
Nb ×4 at 0.1202 0.7500 0.1025
Fe ×4 at 0.2600 0.7500 0.3410
S ×4 at 0.3243 0.7500 0.9935
S ×4 at 0.2360 0.7500 0.6937
S ×4 at 0.0596 0.7500 0.9121
S ×4 at 0.0428 0.7500 0.2908
Volume 115.3 Å³ per formula unit, formation energy -132 kcal/mol